Crystal structure (calculated, from a machine-learned potential, ±0.03 eV per atom)

Sr3Ho2B4O12
Space group Pna2_1 (No. 33), 84 atoms in the conventional cell
Cell: a = 7.270 Å, b = 8.627 Å, c = 16.132 Å
Sr ×4 at 0.5313 0.8350 0.4575; neighbours 8 O at 2.40–2.90 Å
Sr ×4 at 0.6985 0.3490 0.4139; neighbours 9 O at 2.45–3.24 Å
Sr ×4 at 0.8297 0.8504 0.6631; neighbours 10 O at 2.46–3.37 Å
Ho ×4 at 0.8177 0.9713 0.2901; neighbours 8 O at 2.27–2.54 Å
Ho ×4 at 0.5004 0.8235 0.1227; neighbours 8 O at 2.20–3.22 Å
B ×4 at 0.6537 0.5647 0.9981; neighbours 3 O at 1.36 Å
B ×4 at 0.5141 0.8738 0.7842; neighbours 3 O at 1.38 Å
B ×4 at 0.6737 0.5437 0.5890; neighbours 3 O at 1.37–1.39 Å
B ×4 at 0.7132 0.6520 0.2856; neighbours 3 O at 1.35–1.39 Å
O ×4 at 0.7339 0.7277 0.2101; neighbours 1 B at 1.39 Å, 3 Ho at 2.36–2.54 Å, 1 Sr at 3.37 Å
O ×4 at 0.6156 0.6934 0.5795; neighbours 1 B at 1.37 Å, 3 Sr at 2.40–2.51 Å
O ×4 at 0.5627 0.7043 0.0053; neighbours 1 B at 1.38 Å, 1 Ho at 2.20 Å, 2 Sr at 2.45–2.60 Å
O ×4 at 0.6291 0.5123 0.2914; neighbours 1 B at 1.35 Å, 1 Ho at 2.27 Å, 2 Sr at 2.48–2.51 Å
O ×4 at 0.6840 0.9866 0.0424; neighbours 1 B at 1.37 Å, 1 Ho at 2.33 Å, 2 Sr at 2.54–2.59 Å
O ×4 at 0.6170 0.7395 0.7805; neighbours 1 B at 1.38 Å, 1 Ho at 2.37 Å, 4 Sr at 2.63–3.24 Å
O ×4 at 0.5372 0.0451 0.2134; neighbours 1 B at 1.39 Å, 2 Ho at 2.42–2.47 Å, 2 Sr at 2.92 Å
O ×4 at 0.7740 0.7313 0.3535; neighbours 1 B at 1.36 Å, 1 Ho at 2.33 Å, 2 Sr at 2.58–2.59 Å
O ×4 at 0.8920 0.9704 0.4334; neighbours 1 B at 1.36 Å, 1 Ho at 2.37 Å, 3 Sr at 2.74–2.90 Å
O ×4 at 0.9126 0.9520 0.1481; neighbours 1 B at 1.39 Å, 3 Ho at 2.40–3.22 Å, 1 Sr at 2.54 Å
O ×4 at 0.7933 0.5307 0.0528; neighbours 1 B at 1.38 Å, 1 Ho at 2.26 Å, 2 Sr at 2.53–2.61 Å
O ×4 at 0.5552 0.0738 0.3585; neighbours 1 B at 1.38 Å, 1 Ho at 2.38 Å, 3 Sr at 2.61–2.82 Å
Volume 252.9 Å³ per formula unit, formation energy -69.70 eV per formula unit

---

Crystal structures (±0.05 eV/atom)

### HoOsB4
Space group Pbam (No. 55), 24 atoms in the conventional cell
Cell: a = 5.930 Å, b = 11.473 Å, c = 3.537 Å
Ho ×4 at 0.1287 0.8501 0.5000
B ×4 at 0.2899 0.6859 0.0000
B ×4 at 0.3640 0.5300 0.0000
B ×4 at 0.3872 0.9529 0.0000
B ×4 at 0.4754 0.8082 0.0000
Os ×4 at 0.1409 0.5932 0.5000
Volume 60.2 Å³ per formula unit, formation energy −0.619 eV/atom

### Ho2OsB6
Space group Pbam (No. 55), 36 atoms in the conventional cell
Cell: a = 9.094 Å, b = 11.442 Å, c = 3.618 Å
Ho ×4 at 0.3214 0.4137 0.0000
Ho ×4 at 0.9436 0.3731 0.0000
B ×4 at 0.5535 0.4333 0.5000
B ×4 at 0.7480 0.4200 0.5000
B ×4 at 0.7910 0.2663 0.5000
B ×4 at 0.6312 0.1854 0.5000
B ×4 at 0.9823 0.2127 0.5000
B ×4 at 0.6071 0.0298 0.5000
Os ×4 at 0.6376 0.3213 0.0000
Volume 94.1 Å³ per formula unit, formation energy −0.720 eV/atom

### HoPd3B
Space group Pm-3m (No. 221), 5 atoms in the conventional cell
Cell: a = 4.255 Å
Ho ×1 at 0.0000 0.0000 0.0000
B ×1 at 0.5000 0.5000 0.5000
Pd ×3 at 0.0000 0.5000 0.5000
Volume 77.0 Å³ per formula unit, formation energy −0.646 eV/atom

### HoReB4
Space group Pbam (No. 55), 24 atoms in the conventional cell
Cell: a = 5.942 Å, b = 11.482 Å, c = 3.570 Å
Ho ×4 at 0.6268 0.1503 0.5000
Re ×4 at 0.6333 0.4129 0.5000
B ×4 at 0.9764 0.1927 0.0000
B ×4 at 0.7876 0.3147 0.0000
B ×4 at 0.8646 0.4688 0.0000
B ×4 at 0.8856 0.0477 0.0000
Volume 60.9 Å³ per formula unit, formation energy −0.635 eV/atom

### HoRh4B4
Space group P4_2/nmc (No. 137), 18 atoms in the conventional cell, origin choice 2
Cell: a = 5.286 Å, c = 7.375 Å
Ho ×2 at 0.2500 0.7500 0.7500
B ×8 at 0.0797 0.2500 0.8987
Rh ×8 at 0.5012 0.2500 0.6043
Volume 103.0 Å³ per formula unit, formation energy −0.580 eV/atom

### HoRh7B4
Space group Pmm2 (No. 25), 12 atoms in the conventional cell
Cell: a = 2.897 Å, b = 9.424 Å, c = 5.453 Å
Ho ×1 at 0.0000 0.5000 0.9997
B ×2 at 0.0000 0.8324 0.0009
B ×2 at 0.0000 0.3336 0.4998
Rh ×1 at 0.5000 0.0000 0.9938
Rh ×1 at 0.5000 0.5000 0.4977
Rh ×2 at 0.5000 0.7532 0.7471
Rh ×2 at 0.5000 0.2438 0.2556
Rh ×1 at 0.0000 0.0000 0.5022
Volume 148.9 Å³ per formula unit, formation energy −0.332 eV/atom